# Lowest-energy products of mixtures of solids, 0 K (calculated, machine-learned potential)

ReS2 + WS2: no products of lower energy found
In2O3 + 2 Ac = 2 In + Ac2O3   −8.67 ± 0.14 eV

ReS2 + Tm2S3: no products of lower energy found

GaI3 + Ce = Ga + CeI3
Formation energies (kJ/mol): GaI3 -225; Ce 0; Ga 0; CeI3 -657.
ΔE = 1×(0) + 1×(-657) − 1×(-225) − 1×(0) = -432 ± 10 kJ/mol

3 PdS + 2 Y = 3 Pd + Y2S3
Formation energies (kJ/mol): PdS -85; Y 0; Pd 0; Y2S3 -1175.
ΔE = 3×(0) + 1×(-1175) − 3×(-85) − 2×(0) = -920 ± 30 kJ/mol

GeI2 + MnI2: no products of lower energy found

DyI3 + Sn: no products of lower energy found

Zn3N2 + AcN: no products of lower energy found

CdS + Tl2S: no products of lower energy found

FeI2 + Sn = Fe + SnI2
Formation energies (kJ/mol): FeI2 -114; Sn 0; Fe 0; SnI2 -150.
ΔE = 1×(0) + 1×(-150) − 1×(-114) − 1×(0) = -36 ± 8 kJ/mol

3 ReS2 + 4 Nd -> 3 Re + 2 Nd2S3
Formation energies (eV): ReS2 -1.840; Nd 0.000; Re 0.000; Nd2S3 -12.107.
ΔE = 3×(0.000) + 2×(-12.107) − 3×(-1.840) − 4×(0.000) ≈ -18.69 ± 0.4 eV

AcCl3 + PbCl2: no products of lower energy found

Bi2Te3 + Er2Te3: no products of lower energy found

Co2S3 + 2 Cr -> 2 Co + Cr2S3
Formation energies (eV): Co2S3 -2.59; Cr 0.00; Co 0.00; Cr2S3 -4.59.
ΔE = 2×(0.00) + 1×(-4.59) − 1×(-2.59) − 2×(0.00) = -2.00 ± 0.2 eV

Al2S3 + Cr: no products of lower energy found

BaF2 + Ca -> Ba + CaF2
Formation energies (eV): BaF2 -12.5812; Ca 0.0000; Ba 0.0000; CaF2 -12.7756.
ΔE = 1×(0.0000) + 1×(-12.7756) − 1×(-12.5812) − 1×(0.0000) ≈ -0.19 ± 0.08 eV

ReS2 + Th = Re + ThS2   -117 ± 8 kcal/mol
TlI3 + InI3: no products of lower energy found
CeBr3 + YBr3: no products of lower energy found

ReS2 + Er2S3: no products of lower energy found

PrF3 + WF6: no products of lower energy found

SbCl5 + KCl ⟶ KSbCl6
Formation energies (kJ/mol): SbCl5 -469; KCl -437; KSbCl6 -970.
ΔE = 1×(-970) − 1×(-469) − 1×(-437) = -64 ± 6 kJ/mol

ReS2 + 2 Zn ⟶ Re + 2 ZnS   -2.35 ± 0.17 eV
AuCl3 + BaCl2: no products of lower energy found
SiSe2 + Ga2Se3: no products of lower energy found
Sb2Se3 + 2 Ho ⟶ 2 Sb + Ho2Se3   -9.37 ± 0.3 eV
NiBr2 + W: no products of lower energy found
PaBr5 + LuBr3: no products of lower energy found